Crystal structures (computed, machine-learned potential, ±1.5 kcal/mol per atom)

Ce3Ga4Cl
Space group I4/mcm (No. 140), 32 atoms in the conventional cell
Cell: a = 8.048 Å, c = 11.176 Å
Ce ×8 at 0.1620 0.3380 0.5000; neighbours 2 Cl at 3.02 Å, 8 Ga at 3.12–3.40 Å
Ce ×4 at 0.5000 0.5000 0.7500; neighbours 2 Cl at 2.79 Å, 8 Ga at 3.15 Å
Ga ×16 at 0.6428 0.8572 0.3038; neighbours 3 Ga at 2.59–2.72 Å, 6 Ce at 3.12–3.40 Å
Cl ×4 at 0.5000 0.5000 0.5000; neighbours 6 Ce at 2.79–3.02 Å
Volume 181.0 Å³ per formula unit, formation energy -207 kcal/mol
Same arrangement of atoms: La3Ga4Cl

Na6TeN4
Space group P4_2/nmc (No. 137), 22 atoms in the conventional cell, origin choice 2
Cell: a = 7.511 Å, c = 5.775 Å
Na ×4 at 0.2500 0.2500 0.3833; neighbours 4 N at 2.35–2.73 Å
Na ×8 at 0.4566 0.9566 0.2500; neighbours 4 N at 2.44–2.48 Å
Te ×2 at 0.7500 0.2500 0.2500; neighbours 4 N at 1.97 Å
N ×8 at 0.5255 0.2500 0.0747; neighbours 1 Te at 1.97 Å, 6 Na at 2.35–2.73 Å
Volume 162.9 Å³ per formula unit, formation energy 16 kcal/mol
Same arrangement of atoms: Na6ReN4, Na6CrN4, Li6N4S, Na6RuN4

Sr4CePrO8
Space group P2/m (No. 10), 14 atoms in the conventional cell
Cell: a = 6.091 Å, b = 3.582 Å, c = 10.269 Å, β = 90.29 °
Sr ×2 at 0.5638 0.5000 0.8216; neighbours 7 O at 2.49–3.03 Å
Sr ×2 at 0.0651 0.5000 0.6803; neighbours 7 O at 2.49–2.99 Å
Ce ×1 at 0.5000 0.0000 0.5000; neighbours 6 O at 2.18–2.30 Å
Pr ×1 at 0.0000 0.0000 0.0000; neighbours 6 O at 2.15–2.30 Å
O ×2 at 0.3582 0.0000 0.6944; neighbours 1 Ce at 2.18 Å, 4 Sr at 2.53 Å
O ×2 at 0.8583 0.0000 0.8073; neighbours 1 Pr at 2.15 Å, 4 Sr at 2.54 Å
O ×2 at 0.7267 0.5000 0.5438; neighbours 2 Ce at 2.30 Å, 3 Sr at 2.49–3.03 Å
O ×2 at 0.2252 0.5000 0.9563; neighbours 2 Pr at 2.30 Å, 3 Sr at 2.49–2.99 Å
Volume 224.0 Å³ per formula unit, formation energy -1071 kcal/mol

AcPr3
Space group P6_3/mmc (No. 194), 8 atoms in the conventional cell
Cell: a = 7.473 Å, c = 5.998 Å
Ac ×2 at 0.6667 0.3333 0.2500; neighbours 12 Pr at 3.72–3.74 Å, 6 Ac at 5.25 Å
Pr ×6 at 0.3263 0.1632 0.7500; neighbours 8 Pr at 3.66–3.82 Å, 4 Ac at 3.72–3.74 Å
Volume 145.1 Å³ per formula unit, formation energy 3 kcal/mol
Same arrangement of atoms: Lu3Th, Lu3U, TaRu3, MnCu3

Li6Cu9P8O32
Space group P-1 (No. 2), 55 atoms in the conventional cell
Cell: a = 8.627 Å, b = 8.655 Å, c = 8.834 Å, α = 111.69 °, β = 99.23 °, γ = 103.17 °
Li ×2 at 0.3537 0.0983 0.9824; neighbours 5 O at 1.99–2.36 Å
Li ×2 at 0.0435 0.7035 0.2675; neighbours 5 O at 2.02–2.36 Å
Li ×2 at 0.3184 0.2998 0.3461; neighbours 4 O at 1.88–2.13 Å
Cu ×2 at 0.7912 0.2770 0.0617; neighbours 5 O at 1.93–2.30 Å
Cu ×2 at 0.7136 0.8713 0.4281; neighbours 5 O at 1.90–2.28 Å
Cu ×2 at 0.3396 0.6911 0.4372; neighbours 5 O at 1.91–2.42 Å
Cu ×1 at 0.0000 0.5000 0.5000; neighbours 4 O at 1.98–2.00 Å
Cu ×1 at 0.0000 0.0000 0.0000; neighbours 4 O at 1.88–2.07 Å
Cu ×1 at 0.5000 0.5000 0.0000; neighbours 4 O at 1.93–1.97 Å
P ×2 at 0.5908 0.0404 0.7181; neighbours 4 O at 1.52–1.57 Å
P ×2 at 0.8419 0.6193 0.9139; neighbours 4 O at 1.53–1.55 Å
P ×2 at 0.3417 0.5504 0.7160; neighbours 4 O at 1.52–1.57 Å
P ×2 at 0.0403 0.8845 0.6530; neighbours 4 O at 1.52–1.55 Å
O ×2 at 0.2054 0.2203 0.0926; neighbours 1 P at 1.55 Å, 2 Li at 1.99–2.07 Å, 1 Cu at 2.07 Å
O ×2 at 0.2911 0.8361 0.3301; neighbours 1 P at 1.53 Å, 1 Cu at 1.91 Å, 1 Li at 2.05 Å
O ×2 at 0.3203 0.9555 0.1164; neighbours 1 P at 1.52 Å, 1 Cu at 1.93 Å, 1 Li at 2.01 Å
O ×2 at 0.1489 0.1734 0.4040; neighbours 1 P at 1.53 Å, 1 Li at 1.88 Å, 1 Cu at 1.96 Å
O ×2 at 0.5807 0.2696 0.1316; neighbours 1 P at 1.54 Å, 1 Cu at 2.01 Å, 1 Li at 2.04 Å
O ×2 at 0.5891 0.5834 0.2464; neighbours 1 P at 1.53 Å, 2 Cu at 1.97–2.28 Å
O ×2 at 0.8916 0.9328 0.3377; neighbours 1 P at 1.52 Å, 1 Cu at 1.90 Å
O ×2 at 0.5702 0.9193 0.2672; neighbours 1 P at 1.52 Å, 1 Cu at 1.96 Å, 1 Li at 2.36 Å
O ×2 at 0.2775 0.4799 0.0187; neighbours 1 P at 1.53 Å, 1 Cu at 1.93 Å
O ×2 at 0.9812 0.3154 0.9709; neighbours 1 P at 1.54 Å, 1 Cu at 1.95 Å, 1 Li at 2.02 Å
O ×2 at 0.8469 0.4837 0.2947; neighbours 1 P at 1.57 Å, 2 Cu at 2.00–2.06 Å, 1 Li at 2.36 Å
O ×2 at 0.0976 0.8910 0.8310; neighbours 1 P at 1.55 Å, 2 Cu at 1.88–2.30 Å, 1 Li at 2.32 Å
O ×2 at 0.8417 0.5014 0.7339; neighbours 1 P at 1.54 Å, 1 Cu at 1.92 Å, 1 Li at 2.22 Å
O ×2 at 0.4447 0.1470 0.4260; neighbours 1 P at 1.57 Å, 2 Cu at 1.93–2.04 Å, 1 Li at 2.13 Å
O ×2 at 0.3728 0.5445 0.5499; neighbours 1 P at 1.52 Å, 1 Cu at 1.92 Å, 1 Li at 2.10 Å
O ×2 at 0.1018 0.7439 0.5342; neighbours 1 P at 1.55 Å, 2 Cu at 1.98–2.42 Å, 1 Li at 2.20 Å
Volume 574.6 Å³ per formula unit, formation energy -2612 kcal/mol

Ca5MgC6O18
Space group P-3 (No. 147), 30 atoms in the conventional cell
Cell: a = 4.914 Å, c = 16.625 Å
Ca ×2 at 0.6667 0.3333 0.1529; neighbours 6 O at 2.34–2.40 Å
Ca ×1 at 0.0000 0.0000 0.5000; neighbours 6 O at 2.34 Å
Ca ×2 at 0.6667 0.3333 0.6732; neighbours 6 O at 2.34 Å
Mg ×1 at 0.0000 0.0000 0.0000; neighbours 6 O at 2.09 Å
C ×2 at 0.6667 0.3333 0.9288; neighbours 3 O at 1.28 Å
C ×2 at 0.3333 0.6667 0.5864; neighbours 3 O at 1.28 Å
C ×2 at 0.0000 0.0000 0.2412; neighbours 3 O at 1.28 Å
O ×6 at 0.7433 0.7349 0.2413; neighbours 1 C at 1.28 Å, 2 Ca at 2.34 Å
O ×6 at 0.3866 0.0957 0.9278; neighbours 1 C at 1.28 Å, 1 Mg at 2.09 Å, 1 Ca at 2.40 Å
O ×6 at 0.0719 0.4063 0.5864; neighbours 1 C at 1.28 Å, 2 Ca at 2.34 Å
Volume 347.7 Å³ per formula unit, formation energy -1726 kcal/mol


Crystal structure

### U2Cu4As5
Space group I4/mmm (No. 139), 22 atoms in the conventional cell
Cell: a = 3.957 Å, c = 24.502 Å
U ×4 at 0.5000 0.5000 0.3417; neighbours 9 As at 2.94–3.88 Å, 4 Cu at 3.17 Å, 4 U at 3.96 Å
Cu ×8 at 0.5000 0.0000 0.4429; neighbours 4 As at 2.42–2.54 Å, 5 Cu at 2.80 Å, 2 U at 3.17 Å
As ×4 at 0.0000 0.0000 0.3780; neighbours 4 Cu at 2.54 Å, 4 U at 2.94 Å
As ×2 at 0.0000 0.0000 0.0000; neighbours 8 Cu at 2.42 Å, 2 U at 3.88 Å
As ×4 at 0.5000 0.0000 0.2500; neighbours 4 As at 2.80 Å, 4 U at 2.99 Å
Volume 191.9 Å³ per formula unit, formation energy -144 kcal/mol